SmBi polymorphs (computed, machine-learned potential, ±1.3 kJ/mol)

A) Fm-3m, 63.7 Å³ per formula unit, energy above the lowest 0.0 kJ/mol
   Sm: 6 Bi at 3.17 Å, 12 Sm at 4.48 Å
   Bi: 6 Sm at 3.17 Å
B) P4/mmm, 58.6 Å³ per formula unit, energy above the lowest 38.7 kJ/mol
   Sm: 8 Bi at 3.38 Å, 6 Sm at 3.48–4.10 Å
   Bi: 8 Sm at 3.38 Å, 2 Bi at 3.48 Å


Lowest-energy products of mixtures of solids, 0 K

SmBr3 + TaBr5: no products of lower energy found
MoO3 + Al2O3: no products of lower energy found


24 SmBr3 + 5 Hf = 5 HfBr4 + 4 Sm6Br13   -538 ± 80 kJ/mol
MnS + Ca = Mn + CaS   -257 ± 10 kJ/mol
HoF3 + W: no products of lower energy found
Sc2O3 + Ce: no products of lower energy found